Relaxed crystal structures (calculated, ±5 kJ/mol per atom)

BaCaDyVO6
Space group F-43m (No. 216), 40 atoms in the conventional cell
Cell: a = 8.131 Å
Ba ×4; neighbours 12 O at 2.88 Å
Ca ×4; neighbours 12 O at 2.88 Å
Dy ×4; neighbours 6 O at 2.19 Å
V ×4; neighbours 6 O at 1.87 Å
O ×24; neighbours 1 V at 1.87 Å, 1 Dy at 2.19 Å, 2 Ca at 2.88 Å, 2 Ba at 2.88 Å
Volume 134.4 Å³ per formula unit, formation energy -2981 kJ/mol

Rb2TlInF6
Space group Fm-3m (No. 225), 40 atoms in the conventional cell
Cell: a = 9.285 Å
Rb ×8; neighbours 12 F at 3.29 Å
Tl ×4; neighbours 6 F at 2.59 Å
In ×4; neighbours 6 F at 2.06 Å
F ×24; neighbours 1 In at 2.06 Å, 1 Tl at 2.59 Å, 4 Rb at 3.29 Å
Volume 200.1 Å³ per formula unit, formation energy -2566 kJ/mol

Sr2Cu2PbYBiO8
Space group P2_1/c (No. 14), 60 atoms in the conventional cell
Cell: a = 5.348 Å, b = 30.172 Å, c = 7.603 Å, β = 134.74 °
Sr ×4; neighbours 9 O at 2.50–2.89 Å
Sr ×4; neighbours 9 O at 2.56–2.90 Å
Y ×4; neighbours 8 O at 2.35–2.41 Å
Cu ×4; neighbours 5 O at 1.90–2.39 Å
Cu ×4; neighbours 5 O at 1.92–2.26 Å
Bi ×4; neighbours 3 O at 2.08 Å
Pb ×4; neighbours 3 O at 2.17–2.31 Å
O ×4; neighbours 2 Cu at 1.91 Å, 2 Y at 2.40 Å, 2 Sr at 2.73 Å
O ×4; neighbours 2 Cu at 1.91 Å, 2 Y at 2.40–2.41 Å, 2 Sr at 2.73 Å
O ×4; neighbours 2 Cu at 1.90 Å, 2 Y at 2.36 Å, 2 Sr at 2.76–2.80 Å
O ×4; neighbours 2 Cu at 1.91 Å, 2 Y at 2.35 Å, 2 Sr at 2.78 Å
O ×4; neighbours 1 Bi at 2.09 Å, 1 Cu at 2.39 Å, 4 Sr at 2.62–2.90 Å
O ×4; neighbours 1 Pb at 2.17 Å, 1 Cu at 2.26 Å, 4 Sr at 2.60–2.89 Å
O ×4; neighbours 1 Bi at 2.09 Å, 1 Pb at 2.26 Å, 1 Sr at 2.50 Å
O ×4; neighbours 1 Bi at 2.08 Å, 1 Pb at 2.31 Å, 1 Sr at 2.56 Å
Volume 217.9 Å³ per formula unit, formation energy -3051 kJ/mol

Lu3Ni7B2
Space group P6_3/mmc (No. 194), 24 atoms in the conventional cell
Cell: a = 4.994 Å, c = 14.209 Å
Lu ×4; neighbours 12 Ni at 2.92–2.98 Å, 4 Lu at 3.04–3.07 Å
Lu ×2; neighbours 6 B at 2.88 Å, 12 Ni at 2.89 Å, 2 Lu at 3.07 Å
Ni ×2; neighbours 6 Ni at 2.54 Å, 6 Lu at 2.92 Å
Ni ×12; neighbours 2 B at 2.04 Å, 6 Ni at 2.48–2.91 Å, 5 Lu at 2.89–2.98 Å
B ×2; neighbours 6 Ni at 2.05 Å, 3 Lu at 2.88 Å
B ×2; neighbours 6 Ni at 2.04 Å, 3 Lu at 2.88 Å
Volume 153.4 Å³ per formula unit, formation energy -613 kJ/mol

Ca4Pd
Space group P-1 (No. 2), 10 atoms in the conventional cell
Cell: a = 7.188 Å, b = 7.247 Å, c = 7.605 Å, α = 101.03 °, β = 94.23 °, γ = 112.37 °
Ca ×2; neighbours 2 Pd at 2.93–3.16 Å, 11 Ca at 3.60–4.39 Å
Ca ×2; neighbours 2 Pd at 2.90–2.97 Å, 9 Ca at 3.60–3.98 Å
Ca ×2; neighbours 2 Pd at 2.88–3.10 Å, 10 Ca at 3.69–4.39 Å
Ca ×2; neighbours 1 Pd at 2.94 Å, 11 Ca at 3.74–4.18 Å
Pd ×2; neighbours 1 Pd at 2.86 Å, 7 Ca at 2.88–3.16 Å
Volume 177.4 Å³ per formula unit, formation energy -119 kJ/mol

Rb5HSiO5
Space group C2/m (No. 12), 48 atoms in the conventional cell
Cell: a = 7.323 Å, b = 10.685 Å, c = 11.849 Å, β = 106.12 °
Rb ×4; neighbours 7 O at 2.73–3.74 Å
Rb ×8; neighbours 7 O at 2.80–3.62 Å
Rb ×4; neighbours 6 O at 2.80–3.54 Å
Rb ×4; neighbours 6 O at 2.77–3.09 Å
Si ×4; neighbours 4 O at 1.65 Å
H ×4; neighbours 1 O at 0.96 Å
O ×4; neighbours 1 H at 0.96 Å, 8 Rb at 2.80–3.74 Å
O ×4; neighbours 1 Si at 1.65 Å, 7 Rb at 2.73–3.62 Å
O ×4; neighbours 1 Si at 1.65 Å, 6 Rb at 2.80–3.09 Å
O ×8; neighbours 1 Si at 1.65 Å, 6 Rb at 2.77–3.28 Å
Volume 222.7 Å³ per formula unit, formation energy -2395 kJ/mol